Relaxed crystal structures (computed, ±0.07 eV per atom)

### SmNi2Sb2
Space group P4/nmm (No. 129), 10 atoms in the conventional cell, origin choice 2
Cell: a = 4.406 Å, c = 9.906 Å
Sm ×2 at 0.7500 0.7500 0.2399; neighbours 9 Ni at 3.24–3.80 Å, 9 Sb at 3.31–3.64 Å, 4 Sm at 4.41 Å
Ni ×2 at 0.7500 0.2500 0.0000; neighbours 4 Sb at 2.54 Å, 4 Sm at 3.24 Å
Ni ×2 at 0.7500 0.7500 0.6234; neighbours 5 Sb at 2.47–2.52 Å, 5 Sm at 3.40–3.80 Å
Sb ×2 at 0.7500 0.2500 0.5000; neighbours 4 Ni at 2.52 Å, 4 Sb at 3.12 Å, 4 Sm at 3.39 Å
Sb ×2 at 0.7500 0.7500 0.8724; neighbours 5 Ni at 2.47–2.54 Å, 5 Sm at 3.31–3.64 Å
Volume 96.1 Å³ per formula unit, formation energy -3.69 eV per formula unit

### Li4Cu2Fe3Sn3O16
Space group P1 (No. 1), 28 atoms in the conventional cell
Cell: a = 5.973 Å, b = 5.989 Å, c = 9.447 Å, α = 89.37 °, β = 89.84 °, γ = 60.23 °
Li ×1 at 0.3505 0.3359 0.8905; neighbours 4 O at 1.93–2.07 Å
Li ×1 at 0.9565 0.0168 0.9918; neighbours 4 O at 1.74–2.11 Å
Li ×1 at 0.9777 0.0074 0.4994; neighbours 4 O at 1.73–1.99 Å
Li ×1 at 0.6720 0.6645 0.3974; neighbours 4 O at 1.95–2.01 Å
Fe ×1 at 0.6638 0.1677 0.2173; neighbours 6 O at 1.97–2.04 Å
Fe ×1 at 0.8336 0.8297 0.7123; neighbours 6 O at 1.88–1.93 Å
Fe ×1 at 0.8342 0.3376 0.7123; neighbours 6 O at 1.99–2.10 Å
Cu ×1 at 0.3340 0.3202 0.4875; neighbours 6 O at 2.01–2.17 Å
Cu ×1 at 0.6795 0.6652 0.9845; neighbours 6 O at 2.02–2.12 Å
Sn ×1 at 0.1735 0.6597 0.2132; neighbours 6 O at 2.02–2.07 Å
Sn ×1 at 0.1705 0.1677 0.2094; neighbours 6 O at 2.02–2.07 Å
Sn ×1 at 0.3414 0.8294 0.7136; neighbours 6 O at 2.04–2.09 Å
O ×1 at 0.1455 0.6783 0.6032; neighbours 1 Fe at 1.92 Å, 1 Li at 1.96 Å, 1 Sn at 2.09 Å, 1 Cu at 2.17 Å
O ×1 at 0.0375 0.4765 0.3443; neighbours 1 Li at 1.96 Å, 1 Cu at 2.05 Å, 2 Sn at 2.06 Å
O ×1 at 0.3415 0.3323 0.0959; neighbours 1 Li at 1.94 Å, 1 Fe at 2.02 Å, 2 Sn at 2.03 Å
O ×1 at 0.9995 0.9982 0.3163; neighbours 1 Li at 1.73 Å, 1 Fe at 1.97 Å, 2 Sn at 2.02 Å
O ×1 at 0.9899 0.9935 0.8089; neighbours 1 Li at 1.74 Å, 2 Fe at 1.90–2.00 Å, 1 Sn at 2.04 Å
O ×1 at 0.1560 0.1667 0.5993; neighbours 1 Fe at 1.99 Å, 1 Li at 1.99 Å, 1 Cu at 2.01 Å, 1 Sn at 2.05 Å
O ×1 at 0.4852 0.4735 0.3490; neighbours 1 Li at 2.01 Å, 1 Fe at 2.04 Å, 1 Cu at 2.04 Å, 1 Sn at 2.07 Å
O ×1 at 0.4831 0.0344 0.3446; neighbours 1 Li at 1.98 Å, 1 Cu at 2.02 Å, 1 Fe at 2.02 Å, 1 Sn at 2.07 Å
O ×1 at 0.3209 0.8409 0.0907; neighbours 2 Sn at 2.05 Å, 1 Li at 2.11 Å, 1 Cu at 2.12 Å
O ×1 at 0.6716 0.1462 0.6086; neighbours 1 Li at 1.90 Å, 2 Fe at 1.91–2.09 Å, 1 Cu at 2.09 Å
O ×1 at 0.5401 0.9599 0.8377; neighbours 1 Fe at 1.93 Å, 1 Li at 2.02 Å, 1 Cu at 2.06 Å, 1 Sn at 2.08 Å
O ×1 at 0.5359 0.5145 0.8427; neighbours 1 Li at 1.93 Å, 1 Fe at 1.99 Å, 1 Cu at 2.04 Å, 1 Sn at 2.04 Å
O ×1 at 0.6815 0.6733 0.6037; neighbours 2 Fe at 1.90–2.02 Å, 1 Li at 1.95 Å, 1 Sn at 2.05 Å
O ×1 at 0.8292 0.8380 0.1026; neighbours 1 Li at 1.90 Å, 1 Cu at 2.02 Å, 1 Fe at 2.04 Å, 1 Sn at 2.07 Å
O ×1 at 0.9640 0.5417 0.8339; neighbours 2 Fe at 1.88–2.10 Å, 1 Cu at 2.05 Å, 1 Li at 2.07 Å
O ×1 at 0.8313 0.3306 0.0974; neighbours 1 Li at 1.93 Å, 1 Cu at 2.03 Å, 1 Fe at 2.04 Å, 1 Sn at 2.05 Å
Volume 293.4 Å³ per formula unit, formation energy -44.59 eV per formula unit

### RbIO4
Space group I4_1/a (No. 88), 24 atoms in the conventional cell, origin choice 2
Cell: a = 5.896 Å, c = 12.766 Å
Rb ×4 at 0.0000 0.2500 0.1250; neighbours 8 O at 2.87–2.95 Å
I ×4 at 0.5000 0.7500 0.1250; neighbours 4 O at 1.77 Å
O ×16 at 0.3723 0.9622 0.2031; neighbours 1 I at 1.77 Å, 2 Rb at 2.87–2.95 Å
Volume 110.9 Å³ per formula unit, formation energy -4.86 eV per formula unit

### MgThZn2
Space group Fm-3m (No. 225), 16 atoms in the conventional cell
Cell: a = 6.979 Å
Th ×4 at 0.0000 0.0000 0.0000; neighbours 8 Zn at 3.02 Å, 6 Mg at 3.49 Å, 12 Th at 4.93 Å
Mg ×4 at 0.5000 0.5000 0.5000; neighbours 8 Zn at 3.02 Å, 6 Th at 3.49 Å
Zn ×8 at 0.2500 0.2500 0.2500; neighbours 4 Mg at 3.02 Å, 4 Th at 3.02 Å
Volume 85.0 Å³ per formula unit, formation energy -0.88 eV per formula unit

### MgCr2Fe3VP6O24
Space group P1 (No. 1), 37 atoms in the conventional cell
Cell: a = 8.291 Å, b = 8.339 Å, c = 8.572 Å, α = 61.02 °, β = 61.42 °, γ = 62.24 °
Mg ×1 at 0.1312 0.7389 0.3745; neighbours 6 O at 2.00–2.46 Å
V ×1 at 0.1415 0.1492 0.1436; neighbours 6 O at 1.89–2.10 Å
Cr ×1 at 0.0020 0.0062 0.9836; neighbours 6 O at 2.08–2.43 Å
Cr ×1 at 0.5053 0.4954 0.5040; neighbours 6 O at 1.99–2.17 Å
Fe ×1 at 0.6353 0.6475 0.6556; neighbours 6 O at 1.91–2.22 Å
Fe ×1 at 0.8542 0.8543 0.8604; neighbours 6 O at 1.90–2.06 Å
Fe ×1 at 0.3688 0.3454 0.3318; neighbours 6 O at 1.93–2.59 Å
P ×1 at 0.9526 0.5556 0.2553; neighbours 4 O at 1.51–1.55 Å
P ×1 at 0.5550 0.2498 0.9445; neighbours 4 O at 1.50–1.57 Å
P ×1 at 0.2523 0.9324 0.5365; neighbours 4 O at 1.49–1.56 Å
P ×1 at 0.7398 0.0512 0.4674; neighbours 4 O at 1.50–1.56 Å
P ×1 at 0.4513 0.7540 0.0471; neighbours 4 O at 1.48–1.59 Å
P ×1 at 0.0365 0.4607 0.7648; neighbours 4 O at 1.50–1.58 Å
O ×1 at 0.5319 0.3273 0.0816; neighbours 1 P at 1.50 Å, 1 Fe at 1.95 Å
O ×1 at 0.3099 0.1044 0.4717; neighbours 1 P at 1.49 Å, 1 Fe at 1.93 Å
O ×1 at 0.0957 0.5486 0.3252; neighbours 1 P at 1.53 Å, 1 Mg at 2.00 Å, 1 Fe at 2.11 Å
O ×1 at 0.9286 0.7524 0.0964; neighbours 1 P at 1.54 Å, 1 Fe at 2.06 Å, 1 Cr at 2.11 Å
O ×1 at 0.0284 0.3812 0.1990; neighbours 1 P at 1.51 Å, 1 V at 1.90 Å
O ×1 at 0.7542 0.5506 0.4113; neighbours 1 P at 1.55 Å, 1 Cr at 2.02 Å, 1 Fe at 2.22 Å
O ×1 at 0.7573 0.1001 0.9140; neighbours 1 P at 1.54 Å, 1 Fe at 2.02 Å, 1 Cr at 2.08 Å
O ×1 at 0.5544 0.4096 0.7462; neighbours 1 P at 1.57 Å, 1 Cr at 2.02 Å, 1 Fe at 2.06 Å
O ×1 at 0.8189 0.9916 0.6191; neighbours 1 P at 1.50 Å, 1 Fe at 1.91 Å
O ×1 at 0.4216 0.7391 0.5497; neighbours 1 P at 1.56 Å, 1 Cr at 1.99 Å, 1 Fe at 2.04 Å
O ×1 at 0.9058 0.0595 0.2749; neighbours 1 P at 1.56 Å, 1 V at 2.02 Å, 1 Cr at 2.43 Å, 1 Mg at 2.46 Å
O ×1 at 0.5998 0.8348 0.0039; neighbours 1 P at 1.48 Å, 1 Fe at 1.91 Å
O ×1 at 0.3919 0.1749 0.0038; neighbours 1 P at 1.52 Å, 1 V at 1.89 Å
O ×1 at 0.1051 0.9085 0.7341; neighbours 1 P at 1.52 Å, 1 Fe at 1.99 Å, 1 Cr at 2.29 Å
O ×1 at 0.5854 0.2509 0.4549; neighbours 1 P at 1.55 Å, 1 Cr at 2.02 Å, 1 Fe at 2.16 Å
O ×1 at 0.1854 0.9421 0.3917; neighbours 1 P at 1.54 Å, 1 Mg at 2.03 Å, 1 V at 2.06 Å
O ×1 at 0.4317 0.6011 0.2523; neighbours 1 P at 1.58 Å, 1 Fe at 2.14 Å, 1 Mg at 2.15 Å, 1 Cr at 2.17 Å
O ×1 at 0.2382 0.8978 0.0831; neighbours 1 P at 1.59 Å, 1 V at 2.10 Å, 1 Mg at 2.13 Å, 1 Cr at 2.14 Å
O ×1 at 0.2252 0.4930 0.5938; neighbours 1 P at 1.58 Å, 1 Cr at 2.07 Å, 1 Mg at 2.13 Å, 1 Fe at 2.59 Å
O ×1 at 0.9728 0.5946 0.8664; neighbours 1 P at 1.50 Å, 1 Fe at 1.90 Å
O ×1 at 0.0736 0.2513 0.9002; neighbours 1 P at 1.54 Å, 1 Cr at 2.09 Å, 1 V at 2.09 Å
O ×1 at 0.8871 0.5083 0.6822; neighbours 1 P at 1.52 Å, 1 Fe at 1.92 Å
O ×1 at 0.6659 0.8974 0.5023; neighbours 1 P at 1.52 Å, 1 Fe at 1.91 Å
O ×1 at 0.4836 0.6904 0.8951; neighbours 1 P at 1.50 Å, 1 Fe at 1.94 Å
Volume 433.6 Å³ per formula unit, formation energy -87.20 eV per formula unit

### CaCuO2
Space group P2_1/m (No. 11), 16 atoms in the conventional cell
Cell: a = 7.927 Å, b = 2.991 Å, c = 8.400 Å, β = 95.42 °
Ca ×2 at 0.4186 0.7500 0.8222; neighbours 6 O at 2.25–2.43 Å
Ca ×2 at 0.6892 0.7500 0.5407; neighbours 6 O at 2.25–2.41 Å
Cu ×2 at 0.2180 0.7500 0.1129; neighbours 4 O at 1.96–2.06 Å
Cu ×2 at 0.0469 0.2500 0.6995; neighbours 4 O at 1.96–2.03 Å
O ×2 at 0.6817 0.7500 0.9964; neighbours 2 Cu at 1.96 Å, 3 Ca at 2.33–2.43 Å
O ×2 at 0.1026 0.2500 0.2314; neighbours 4 Cu at 2.03–2.06 Å, 1 Ca at 2.41 Å
O ×2 at 0.4644 0.7500 0.3345; neighbours 5 Ca at 2.25–2.37 Å
O ×2 at 0.1789 0.7500 0.6266; neighbours 2 Cu at 1.96 Å, 3 Ca at 2.36–2.39 Å
Volume 49.6 Å³ per formula unit, formation energy -7.83 eV per formula unit

### Mg2CrGa3S8
Space group R-3m (No. 166), 42 atoms in the conventional cell
Cell: a = 7.218 Å, c = 17.707 Å
Mg ×6 at 0.0000 0.0000 0.3746; neighbours 4 S at 2.40 Å
Cr ×3 at 0.3333 0.6667 0.6667; neighbours 6 S at 2.42 Å
Ga ×9 at 0.5000 0.0000 0.5000; neighbours 6 S at 2.44 Å
S ×18 at 0.8174 0.6348 0.4190; neighbours 1 Mg at 2.41 Å, 1 Cr at 2.42 Å, 2 Ga at 2.45 Å
S ×6 at 0.3333 0.6667 0.4279; neighbours 1 Mg at 2.40 Å, 3 Ga at 2.44 Å
Volume 266.3 Å³ per formula unit, formation energy -14.86 eV per formula unit

### SbN6S8Cl5
Space group P2_1/c (No. 14), 80 atoms in the conventional cell
Cell: a = 9.143 Å, b = 17.629 Å, c = 11.132 Å, β = 109.70 °
Sb ×4 at 0.9847 0.2329 0.9024; neighbours 4 Cl at 2.38–2.62 Å
S ×4 at 0.5657 0.0988 0.5348; neighbours 1 N at 1.57 Å, 1 S at 2.08 Å
S ×4 at 0.5926 0.2139 0.5759; neighbours 1 N at 1.56 Å, 1 S at 2.08 Å
S ×4 at 0.6784 0.0559 0.0461; neighbours 1 N at 1.57 Å, 1 S at 2.07 Å
S ×4 at 0.9128 0.0688 0.0738; neighbours 1 N at 1.56 Å, 1 S at 2.07 Å
S ×4 at 0.3833 0.1101 0.2550; neighbours 2 N at 1.55 Å
S ×4 at 0.4185 0.2272 0.8146; neighbours 2 N at 1.55–1.56 Å
S ×4 at 0.2912 0.0307 0.7159; neighbours 2 N at 1.55 Å
S ×4 at 0.9595 0.0083 0.6734; neighbours 2 N at 1.55–1.56 Å
N ×4 at 0.4726 0.0798 0.3910; neighbours 2 S at 1.55–1.57 Å
N ×4 at 0.3704 0.1980 0.2352; neighbours 2 S at 1.56 Å
N ×4 at 0.5154 0.2342 0.9578; neighbours 2 S at 1.55–1.56 Å
N ×4 at 0.6418 0.0118 0.1551; neighbours 2 S at 1.55–1.57 Å
N ×4 at 0.1108 0.0333 0.6481; neighbours 2 S at 1.56 Å
N ×4 at 0.0234 0.0375 0.2042; neighbours 2 S at 1.55–1.56 Å
Cl ×4 at 0.7808 0.1600 0.3328; neighbours 1 Sb at 2.58 Å
Cl ×4 at 0.7318 0.1210 0.8106
Cl ×4 at 0.1866 0.1223 0.9471; neighbours 1 Sb at 2.62 Å
Cl ×4 at 0.1944 0.1728 0.4645; neighbours 1 Sb at 2.45 Å
Cl ×4 at 0.9911 0.2297 0.6904; neighbours 1 Sb at 2.38 Å
Volume 422.3 Å³ per formula unit, formation energy 2.84 eV per formula unit


Relaxed crystal structures (±5 kJ/mol per atom)

### CdLaMn2O6
Space group R32 (No. 155), 30 atoms in the conventional cell
Cell: a = 5.384 Å, c = 13.108 Å
La ×3 at 0.3333 0.6667 0.6667
Mn ×6 at 0.3333 0.6667 0.9171
Cd ×3 at 0.3333 0.6667 0.1667
O ×9 at 0.4192 0.0000 0.5000
O ×9 at 0.1113 0.7780 0.3333
Volume 109.7 Å³ per formula unit, formation energy -2246 kJ/mol

---

### Cs10Tl6SiO4
Space group P2_1/c (No. 14), 84 atoms in the conventional cell
Cell: a = 18.600 Å, b = 11.266 Å, c = 14.717 Å, β = 90.22 °
Cs ×4 at 0.2623 0.9572 0.1839
Cs ×4 at 0.7601 0.6734 0.5425
Cs ×4 at 0.7450 0.2916 0.5833
Cs ×4 at 0.2383 0.3325 0.1888
Cs ×4 at 0.0776 0.8011 0.2862
Cs ×4 at 0.5586 0.1738 0.6937
Cs ×4 at 0.0898 0.1408 0.3095
Cs ×4 at 0.5951 0.8352 0.6727
Cs ×4 at 0.8890 0.0508 0.4476
Cs ×4 at 0.3807 0.9707 0.5653
Tl ×4 at 0.0636 0.4823 0.3552
Tl ×4 at 0.5734 0.5020 0.6384
Tl ×4 at 0.9518 0.6936 0.4586
Tl ×4 at 0.4204 0.3543 0.5673
Tl ×4 at 0.9207 0.4286 0.4517
Tl ×4 at 0.4444 0.6212 0.5444
Si ×4 at 0.2490 0.0231 0.4001
O ×4 at 0.2475 0.1375 0.3294
O ×4 at 0.1798 0.9375 0.3763
O ×4 at 0.6766 0.0529 0.6182
O ×4 at 0.2461 0.0667 0.5065
Volume 771.0 Å³ per formula unit, formation energy -2201 kJ/mol

---

### TbPtSn
Space group Pnma (No. 62), 12 atoms in the conventional cell
Cell: a = 7.138 Å, b = 4.525 Å, c = 7.915 Å
Tb ×4 at 0.9900 0.2500 0.8025
Sn ×4 at 0.1791 0.7500 0.5840
Pt ×4 at 0.2841 0.7500 0.9098
Volume 63.9 Å³ per formula unit, formation energy -339 kJ/mol

---

### ZnFe3P4O14
Space group P2_1/c (No. 14), 44 atoms in the conventional cell
Cell: a = 7.163 Å, b = 7.351 Å, c = 9.584 Å, β = 112.22 °
Zn ×2 at 0.5000 0.0000 0.5000
Fe ×4 at 0.8150 0.1330 0.9836
Fe ×2 at 0.0000 0.0000 0.5000
P ×4 at 0.4232 0.9115 0.7999
P ×4 at 0.1423 0.2037 0.8135
O ×4 at 0.2055 0.3833 0.8959
O ×4 at 0.6875 0.3886 0.8724
O ×4 at 0.3694 0.7648 0.8892
O ×4 at 0.3476 0.1016 0.8405
O ×4 at 0.6419 0.5527 0.3389
O ×4 at 0.9646 0.7894 0.3578
O ×4 at 0.0265 0.4125 0.3828
Volume 233.6 Å³ per formula unit, formation energy -4718 kJ/mol